# Crystal structures (calculated, from a machine-learned potential, ±0.05 eV per atom)

Li2MnP2O8
Space group Pbca (No. 61), 104 atoms in the conventional cell
Cell: a = 8.788 Å, b = 12.988 Å, c = 8.908 Å
Li ×8 at 0.7882 0.1257 0.4525
Li ×8 at 0.0459 0.1258 0.2735
Mn ×8 at 0.8938 0.3757 0.3592
P ×8 at 0.9353 0.7815 0.4270
P ×8 at 0.1866 0.5106 0.3432
O ×8 at 0.2978 0.0248 0.5149
O ×8 at 0.0019 0.1356 0.4769
O ×8 at 0.5267 0.1693 0.4826
O ×8 at 0.7418 0.2787 0.4198
O ×8 at 0.2777 0.4112 0.3101
O ×8 at 0.0197 0.4860 0.3009
O ×8 at 0.9993 0.7812 0.2644
O ×8 at 0.2648 0.1034 0.2579
Volume 127.1 Å³ per formula unit, formation energy -31.21 eV per formula unit

B2C3N6
Space group R32 (No. 155), 33 atoms in the conventional cell
Cell: a = 8.139 Å, c = 9.290 Å
B ×6 at 0.6667 0.3333 0.6512
C ×9 at 0.9245 0.2579 0.6667
N ×18 at 0.8522 0.3555 0.6521
Volume 177.6 Å³ per formula unit, formation energy -0.05 eV per formula unit

TiNiSn
Space group F-43m (No. 216), 12 atoms in the conventional cell
Cell: a = 6.096 Å
Ti ×4 at 0.0000 0.0000 0.5000
Ni ×4 at 0.5000 0.5000 0.0000
Sn ×4 at 0.2500 0.2500 0.7500
Volume 56.6 Å³ per formula unit, formation energy 0.23 eV per formula unit
Same arrangement of atoms: NaCaAs, MgPtSb, VPtGa, MnPtSb

Li2InFeP4O14
Space group P1 (No. 1), 22 atoms in the conventional cell
Cell: a = 4.844 Å, b = 6.992 Å, c = 8.229 Å, α = 90.30 °, β = 90.19 °, γ = 109.60 °
Li ×1 at 0.3136 0.8258 0.3425
Li ×1 at 0.6822 0.1647 0.8501
In ×1 at 0.7208 0.2376 0.4855
Fe ×1 at 0.2831 0.7699 0.9849
P ×1 at 0.2970 0.4239 0.2624
P ×1 at 0.7015 0.5826 0.7790
P ×1 at 0.9022 0.0228 0.1637
P ×1 at 0.0964 0.9694 0.6684
O ×1 at 0.6935 0.9788 0.0200
O ×1 at 0.2951 0.0067 0.5215
O ×1 at 0.1353 0.4328 0.4184
O ×1 at 0.8902 0.5945 0.9280
O ×1 at 0.0861 0.2585 0.1413
O ×1 at 0.8896 0.7388 0.6457
O ×1 at 0.1155 0.9069 0.1618
O ×1 at 0.9030 0.1001 0.6726
O ×1 at 0.5657 0.3674 0.2925
O ×1 at 0.4310 0.6347 0.8144
O ×1 at 0.3633 0.6228 0.1730
O ×1 at 0.6296 0.3766 0.6972
O ×1 at 0.7430 0.0002 0.3250
O ×1 at 0.2624 0.9847 0.8274
Volume 262.5 Å³ per formula unit, formation energy -53.91 eV per formula unit

Ag2Ca3Si4O14
Space group C2/c (No. 15), 92 atoms in the conventional cell
Cell: a = 16.768 Å, b = 7.807 Å, c = 10.220 Å, β = 121.98 °
Ca ×8 at 0.2010 0.0435 0.4720
Ca ×4 at 0.0000 0.6671 0.7500
Si ×8 at 0.8178 0.2676 0.3350
Si ×8 at 0.3716 0.8691 0.8619
Ag ×4 at 0.0000 0.2354 0.7500
Ag ×4 at 0.5000 0.5000 0.0000
O ×8 at 0.0994 0.2400 0.4998
O ×8 at 0.9321 0.9524 0.2783
O ×8 at 0.0493 0.5730 0.1740
O ×8 at 0.1100 0.8621 0.5315
O ×8 at 0.7826 0.6967 0.1922
O ×8 at 0.1724 0.5380 0.5963
O ×8 at 0.6816 0.7771 0.3198
Volume 283.7 Å³ per formula unit, formation energy -59.33 eV per formula unit

Gd3Y13O24
Space group P1 (No. 1), 40 atoms in the conventional cell
Cell: a = 9.175 Å, b = 9.191 Å, c = 9.191 Å, α = 109.51 °, β = 109.44 °, γ = 109.43 °
Gd ×1 at 0.9691 0.2503 0.2190
Gd ×1 at 0.7501 0.2828 0.5321
Gd ×1 at 0.7817 0.0309 0.7495
Y ×1 at 0.0008 0.5020 0.0013
Y ×1 at 0.2177 0.9668 0.2499
Y ×1 at 0.7495 0.7808 0.0330
Y ×1 at 0.2499 0.7183 0.4680
Y ×1 at 0.0336 0.7508 0.7836
Y ×1 at 0.5311 0.7478 0.2806
Y ×1 at 0.0006 0.9979 0.4996
Y ×1 at 0.5001 0.5005 0.5003
Y ×1 at 0.2837 0.5335 0.7514
Y ×1 at 0.4985 0.9989 0.9989
Y ×1 at 0.7163 0.4675 0.2487
Y ×1 at 0.4663 0.2505 0.7173
Y ×1 at 0.2510 0.2174 0.9669
O ×1 at 0.2707 0.7392 0.2287
O ×1 at 0.4891 0.7609 0.0319
O ×1 at 0.0446 0.2741 0.0110
O ×1 at 0.2402 0.9686 0.5109
O ×1 at 0.4573 0.4671 0.2289
O ×1 at 0.2613 0.7717 0.7295
O ×1 at 0.2318 0.4605 0.4715
O ×1 at 0.0105 0.0393 0.2722
O ×1 at 0.0342 0.4926 0.7642
O ×1 at 0.7707 0.7282 0.2605
O ×1 at 0.5291 0.7678 0.5389
O ×1 at 0.2716 0.0106 0.0426
O ×1 at 0.4657 0.2303 0.4579
O ×1 at 0.2276 0.2705 0.7377
O ×1 at 0.7266 0.9857 0.9578
O ×1 at 0.9690 0.5136 0.2402
O ×1 at 0.7716 0.5453 0.5316
O ×1 at 0.9929 0.9584 0.7288
O ×1 at 0.5426 0.5320 0.7711
O ×1 at 0.7355 0.2283 0.2671
O ×1 at 0.9582 0.7289 0.9898
O ×1 at 0.7603 0.0285 0.4861
O ×1 at 0.5095 0.2382 0.9670
O ×1 at 0.7294 0.2632 0.7739
Volume 597.0 Å³ per formula unit, formation energy -158.08 eV per formula unit